Polymorphs of MgIn2Se4 (calculated, ±5 kJ/mol)

a) Pca2_1, 168.2 Å³ per formula unit, relative energy 76.6 kJ/mol; a = 13.025 Å, b = 7.855 Å, c = 13.155 Å
   Mg: 6 Se at 2.59–3.03 Å
   In: 5 to 6 Se at 2.55–3.22 Å
   Se: 1 to 4 In at 2.55–3.22 Å, 1 to 2 Mg at 2.59–3.03 Å
b) P-1, 187.0 Å³ per formula unit, relative energy 0.3 kJ/mol; a = 7.021 Å, b = 8.103 Å, c = 13.356 Å, α = 81.1 °, β = 85.0 °, γ = 90.0 °
   Mg: 4 to 6 Se at 2.52–2.71 Å
   In: 4 to 6 Se at 2.54–2.77 Å
   Se: 2 to 3 In at 2.54–2.77 Å, 0 to 2 Mg at 2.52–2.71 Å
c) P2_1/c, 161.7 Å³ per formula unit, relative energy 63.4 kJ/mol; a = 3.886 Å, b = 12.723 Å, c = 13.240 Å, β = 98.9 °
   Mg: 6 Se at 2.68–2.82 Å
   In: 6 Se at 2.64–2.91 Å
   Se: 0 to 3 Mg at 2.68–2.82 Å, 2 to 4 In at 2.64–2.91 Å
d) I-42d, 182.0 Å³ per formula unit, relative energy 33.7 kJ/mol; a = 9.286 Å, c = 8.441 Å
   Mg: 4 Se at 2.61 Å
   In: 4 Se at 2.58 Å
   Se: 2 In at 2.58 Å, 1 Mg at 2.61 Å
e) R-3m, 186.1 Å³ per formula unit, relative energy 0.0 kJ/mol; a = 4.046 Å, c = 39.375 Å
   Mg: 6 Se at 2.70 Å
   In: 4 Se at 2.48–2.63 Å
   Se: 1 to 3 In at 2.48–2.63 Å, 0 to 3 Mg at 2.70 Å
f) Pnma, 175.3 Å³ per formula unit, relative energy 56.9 kJ/mol; a = 13.452 Å, b = 7.918 Å, c = 6.584 Å
   Mg: 4 Se at 2.52–2.56 Å
   In: 6 Se at 2.66–2.86 Å
   Se: 1 Mg at 2.52–2.56 Å, 3 In at 2.66–2.86 Å

---

Lowest-energy products of mixtures of solids, 0 K

6 In2Se3 + 16 Cu ⟶ Cu7In3 + 9 CuInSe2   -60 ± 40 kcal/mol
Zn3N2 + GdN: no products of lower energy found
Dy2S3 + Na2S ⟶ 2 NaDyS2   -29 ± 4 kcal/mol
SnS2 + Tm2S3: no products of lower energy found